Crystal structures (calculated, machine-learned potential, ±0.05 eV/atom)

### RbF
Space group Fm-3m (No. 225), 8 atoms in the conventional cell
Cell: a = 5.592 Å
Rb ×4; neighbours 6 F at 2.80 Å
F ×4; neighbours 6 Rb at 2.80 Å
Volume 43.7 Å³ per formula unit, formation energy -2.889 eV/atom

### TmFe2
Space group P6_3/mmc (No. 194), 12 atoms in the conventional cell
Cell: a = 5.123 Å, c = 8.346 Å
Tm ×4; neighbours 12 Fe at 3.00 Å, 4 Tm at 3.13 Å
Fe ×2; neighbours 6 Fe at 2.55 Å, 6 Tm at 3.00 Å
Fe ×6; neighbours 6 Fe at 2.55–2.57 Å, 6 Tm at 3.00 Å
Volume 47.4 Å³ per formula unit, formation energy -0.094 eV/atom